# Crystal structures (computed, ±3 kJ/mol per atom)

### Li4FeOF5
Space group P3_1 (No. 144), 33 atoms in the conventional cell
Cell: a = 5.037 Å, c = 14.115 Å
Li ×3 at 0.1329 0.5539 0.4966; neighbours 5 F at 1.95–2.24 Å, 1 O at 1.98 Å
Li ×3 at 0.7705 0.5559 0.1738; neighbours 5 F at 1.91–2.27 Å, 1 O at 2.05 Å
Li ×3 at 0.7861 0.8823 0.0025; neighbours 5 F at 1.95–2.23 Å, 1 O at 1.99 Å
Li ×3 at 0.7727 0.9292 0.5100; neighbours 1 O at 1.94 Å, 4 F at 1.95–1.98 Å
Fe ×3 at 0.7857 0.5389 0.6596; neighbours 1 O at 1.77 Å, 5 F at 1.97–2.08 Å
O ×3 at 0.7299 0.5407 0.9185; neighbours 1 Fe at 1.77 Å, 4 Li at 1.94–2.05 Å
F ×3 at 0.0788 0.5356 0.7580; neighbours 4 Li at 1.91–2.09 Å, 1 Fe at 2.03 Å
F ×3 at 0.0882 0.5340 0.2422; neighbours 4 Li at 1.92–2.23 Å, 1 Fe at 2.03 Å
F ×3 at 0.8263 0.5533 0.4117; neighbours 3 Li at 1.95–2.27 Å, 1 Fe at 1.97 Å
F ×3 at 0.8061 0.8767 0.7491; neighbours 4 Li at 1.95–2.24 Å, 1 Fe at 2.08 Å
F ×3 at 0.8141 0.9115 0.2499; neighbours 4 Li at 1.96–2.24 Å, 1 Fe at 2.01 Å
Volume 103.4 Å³ per formula unit, formation energy -2960 kJ/mol

---

### Li3Fe3OF7
Space group Cm (No. 8), 28 atoms in the conventional cell
Cell: a = 10.331 Å, b = 6.022 Å, c = 5.923 Å, β = 123.35 °
Li ×2 at 0.1109 0.5000 0.3427; neighbours 1 O at 1.94 Å, 5 F at 1.98–2.28 Å
Li ×2 at 0.5059 0.5000 0.0067; neighbours 4 F at 1.89–2.05 Å
Li ×2 at 0.1246 0.5000 0.8791; neighbours 6 F at 2.02–2.09 Å
Fe ×2 at 0.7531 0.5000 0.7944; neighbours 1 O at 1.86 Å, 3 F at 1.99–2.04 Å
Fe ×4 at 0.8719 0.7444 0.3623; neighbours 1 O at 1.93 Å, 5 F at 2.05–2.15 Å
O ×2 at 0.8883 0.5000 0.1696; neighbours 3 Fe at 1.86–1.93 Å, 1 Li at 1.94 Å
F ×4 at 0.1184 0.7365 0.6160; neighbours 2 Fe at 1.99–2.13 Å, 2 Li at 2.09–2.13 Å
F ×2 at 0.3614 0.5000 0.1086; neighbours 2 Li at 1.89–2.04 Å, 2 Fe at 2.11 Å
F ×4 at 0.1305 0.7349 0.1283; neighbours 3 Li at 1.92–2.02 Å, 1 Fe at 2.09 Å
F ×2 at 0.3751 0.5000 0.5933; neighbours 2 Li at 2.05–2.28 Å, 2 Fe at 2.05 Å
F ×2 at 0.8888 0.5000 0.6423; neighbours 1 Li at 2.04 Å, 3 Fe at 2.04–2.15 Å
Volume 153.9 Å³ per formula unit, formation energy -3459 kJ/mol

---

### Li5FeO3F
Space group Ama2 (No. 40), 40 atoms in the conventional cell
Cell: a = 6.537 Å, b = 7.899 Å, c = 7.241 Å
Li ×4 at 0.7500 0.9335 0.9457; neighbours 3 O at 1.87–1.92 Å
Li ×4 at 0.7500 0.6456 0.9877; neighbours 1 F at 1.83 Å, 3 O at 1.93–1.97 Å
Li ×4 at 0.5000 0.5000 0.6730; neighbours 2 F at 1.84 Å, 2 O at 1.99 Å
Li ×8 at 0.5228 0.6463 0.2415; neighbours 4 O at 1.95–2.12 Å
Fe ×4 at 0.2500 0.7023 0.0082; neighbours 3 O at 1.89–2.05 Å, 1 F at 2.24 Å
O ×4 at 0.2500 0.5079 0.1953; neighbours 6 Li at 1.87–2.12 Å, 1 Fe at 2.05 Å
O ×8 at 0.9862 0.7996 0.0075; neighbours 1 Fe at 1.89 Å, 5 Li at 1.92–2.08 Å
F ×4 at 0.2500 0.5004 0.7911; neighbours 3 Li at 1.83 Å, 1 Fe at 2.24 Å
Volume 93.5 Å³ per formula unit, formation energy -2024 kJ/mol

---

### LiFe5O5F
Space group Amm2 (No. 38), 24 atoms in the conventional cell
Cell: a = 13.112 Å, b = 3.553 Å, c = 5.901 Å
Li ×2 at 0.5000 0.0000 0.6697; neighbours 3 F at 1.98–2.03 Å, 2 O at 2.12 Å
Fe ×4 at 0.8310 0.0000 0.6589; neighbours 5 O at 1.94–2.23 Å
Fe ×2 at 0.0000 0.0000 0.3245; neighbours 5 O at 1.97–2.20 Å
Fe ×4 at 0.6671 0.0000 0.3248; neighbours 4 O at 1.97–2.17 Å, 1 F at 2.19 Å
O ×2 at 0.0000 0.0000 0.6810; neighbours 5 Fe at 1.97–2.22 Å
O ×4 at 0.3388 0.0000 0.6815; neighbours 4 Fe at 1.97–2.23 Å, 1 Li at 2.12 Å
O ×4 at 0.8326 0.0000 0.3307; neighbours 5 Fe at 1.94–2.20 Å
F ×2 at 0.5000 0.0000 0.3347; neighbours 3 Li at 1.98–2.03 Å, 2 Fe at 2.19 Å
Volume 137.5 Å³ per formula unit, formation energy -1861 kJ/mol

---

### Li3FeOF4
Space group Cm (No. 8), 18 atoms in the conventional cell
Cell: a = 9.671 Å, b = 3.675 Å, c = 6.712 Å, β = 132.65 °
Li ×2 at 0.8024 0.0000 0.4352; neighbours 5 F at 1.91–2.06 Å
Li ×2 at 0.1550 0.0000 0.6214; neighbours 4 F at 1.91–1.95 Å, 1 O at 2.12 Å
Li ×2 at 0.8408 0.5000 0.1648; neighbours 4 F at 1.91–2.09 Å, 1 O at 1.93 Å
Fe ×2 at 0.9680 0.0000 0.9883; neighbours 2 O at 1.86 Å, 4 F at 1.98–2.21 Å
O ×2 at 0.4392 0.0000 0.9930; neighbours 2 Fe at 1.86 Å, 2 Li at 1.93–2.12 Å
F ×2 at 0.7387 0.5000 0.3293; neighbours 3 Li at 1.91 Å, 1 Fe at 1.99 Å
F ×2 at 0.9088 0.0000 0.2541; neighbours 4 Li at 1.91–2.06 Å, 1 Fe at 2.21 Å
F ×2 at 0.0597 0.0000 0.7997; neighbours 3 Li at 1.94–2.09 Å, 1 Fe at 1.98 Å
F ×2 at 0.2075 0.5000 0.6150; neighbours 3 Li at 1.91–1.95 Å, 1 Fe at 2.02 Å
Volume 87.7 Å³ per formula unit, formation energy -2396 kJ/mol

---

### Li2Fe4OF8
Space group P-1 (No. 2), 30 atoms in the conventional cell
Cell: a = 6.313 Å, b = 7.921 Å, c = 8.997 Å, α = 67.87 °, β = 69.91 °, γ = 74.61 °
Li ×2 at 0.2418 0.2701 0.6595; neighbours 4 F at 1.83–1.90 Å
Li ×2 at 0.4152 0.7151 0.0665; neighbours 4 F at 1.82–1.90 Å
Fe ×2 at 0.6768 0.3211 0.2842; neighbours 4 F at 1.97–2.04 Å, 1 O at 2.12 Å
Fe ×2 at 0.1540 0.8870 0.4055; neighbours 2 O at 2.00–2.19 Å, 3 F at 2.01–2.04 Å
Fe ×2 at 0.9292 0.8902 0.9158; neighbours 5 F at 2.03–2.09 Å, 1 O at 2.16 Å
Fe ×2 at 0.8561 0.6513 0.7322; neighbours 4 F at 1.96–2.08 Å, 1 O at 2.01 Å
O ×2 at 0.0237 0.8624 0.6705; neighbours 5 Fe at 2.00–2.19 Å
F ×2 at 0.8666 0.9114 0.1457; neighbours 1 Li at 1.85 Å, 2 Fe at 2.03–2.09 Å
F ×2 at 0.4503 0.7753 0.4665; neighbours 1 Li at 1.90 Å, 2 Fe at 2.01 Å
F ×2 at 0.7639 0.2870 0.0639; neighbours 1 Li at 1.90 Å, 2 Fe at 1.97–2.09 Å
F ×2 at 0.3851 0.4843 0.2310; neighbours 1 Li at 1.88 Å, 2 Fe at 1.96–2.04 Å
F ×2 at 0.1760 0.4868 0.7079; neighbours 1 Li at 1.84 Å, 2 Fe at 2.01–2.08 Å
F ×2 at 0.3147 0.8968 0.1634; neighbours 1 Li at 1.82 Å, 2 Fe at 2.04 Å
F ×2 at 0.0724 0.2863 0.5237; neighbours 1 Li at 1.83 Å, 2 Fe at 2.02–2.07 Å
F ×2 at 0.2795 0.2933 0.0478; neighbours 1 Li at 1.84 Å, 2 Fe at 2.03–2.08 Å
Volume 193.3 Å³ per formula unit, formation energy -3490 kJ/mol


# Crystal structures (±0.7 kcal/mol per atom)

Li5FeO4F
Space group P2_1 (No. 4), 22 atoms in the conventional cell
Cell: a = 5.090 Å, b = 8.827 Å, c = 5.093 Å, β = 110.69 °
Li ×2 at 0.7962 0.9314 0.5122; neighbours 4 O at 1.95–2.11 Å
Li ×2 at 0.7181 0.5580 0.4063; neighbours 1 F at 1.84 Å, 3 O at 1.97–2.00 Å
Li ×2 at 0.6629 0.7417 0.0053; neighbours 1 F at 1.85 Å, 3 O at 1.94–2.02 Å
Li ×2 at 0.6688 0.4576 0.9045; neighbours 4 O at 1.95–2.15 Å, 1 F at 1.98 Å
Li ×2 at 0.8241 0.0392 0.0578; neighbours 1 F at 1.81 Å, 3 O at 1.88–1.98 Å
Fe ×2 at 0.7556 0.2271 0.5925; neighbours 4 O at 1.76–1.84 Å
O ×2 at 0.6095 0.1103 0.2920; neighbours 1 Fe at 1.78 Å, 4 Li at 1.95–2.02 Å
O ×2 at 0.5476 0.7643 0.3277; neighbours 1 Fe at 1.76 Å, 4 Li at 1.94–2.15 Å
O ×2 at 0.9741 0.5948 0.1935; neighbours 1 Fe at 1.84 Å, 5 Li at 1.97–2.11 Å
O ×2 at 0.0753 0.9055 0.3136; neighbours 1 Fe at 1.78 Å, 4 Li at 1.88–2.04 Å
F ×2 at 0.4646 0.4261 0.1676; neighbours 4 Li at 1.81–1.98 Å
Volume 107.0 Å³ per formula unit, formation energy -536 kcal/mol

LiFe2OF5
Space group P3_1 (No. 144), 27 atoms in the conventional cell
Cell: a = 5.116 Å, c = 13.281 Å
Li ×3 at 0.3110 0.6383 0.0029; neighbours 5 F at 2.03–2.32 Å, 1 O at 2.06 Å
Fe ×3 at 0.6487 0.3131 0.8284; neighbours 1 O at 1.81 Å, 5 F at 1.96–2.02 Å
Fe ×3 at 0.0027 0.0186 0.1617; neighbours 1 O at 1.81 Å, 5 F at 1.97–2.01 Å
O ×3 at 0.3323 0.0204 0.7589; neighbours 2 Fe at 1.81 Å, 1 Li at 2.06 Å
F ×3 at 0.3437 0.3100 0.2449; neighbours 2 Fe at 1.97–2.02 Å, 1 Li at 2.18 Å
F ×3 at 0.3330 0.3237 0.9153; neighbours 2 Fe at 2.01 Å, 1 Li at 2.03 Å
F ×3 at 0.3231 0.3021 0.5768; neighbours 2 Fe at 1.96–2.01 Å, 1 Li at 2.32 Å
F ×3 at 0.3350 0.0104 0.4228; neighbours 2 Fe at 1.97–1.99 Å, 1 Li at 2.14 Å
F ×3 at 0.3330 0.0107 0.0884; neighbours 2 Fe at 1.97–1.99 Å, 1 Li at 2.17 Å
Volume 100.3 Å³ per formula unit, formation energy -513 kcal/mol

LiFe8O14F2
Space group P1 (No. 1), 25 atoms in the conventional cell
Cell: a = 4.647 Å, b = 4.681 Å, c = 11.390 Å, α = 89.93 °, β = 89.86 °, γ = 89.71 °
Li ×1 at 0.9804 0.4976 0.8727; neighbours 1 F at 1.78 Å, 5 O at 1.85–2.19 Å
Fe ×1 at 0.0148 0.9921 0.0136; neighbours 5 O at 1.87–2.10 Å, 1 F at 2.06 Å
Fe ×1 at 0.9951 0.9929 0.2546; neighbours 6 O at 1.84–2.09 Å
Fe ×1 at 0.0230 0.0209 0.4989; neighbours 5 O at 1.86–1.96 Å, 1 F at 2.17 Å
Fe ×1 at 0.0116 0.9886 0.7421; neighbours 5 O at 1.89–2.06 Å, 1 F at 2.10 Å
Fe ×1 at 0.5029 0.4935 0.1278; neighbours 6 O at 1.85–2.04 Å
Fe ×1 at 0.4972 0.4859 0.6308; neighbours 5 O at 1.95–2.04 Å, 1 F at 2.05 Å
Fe ×1 at 0.4763 0.5330 0.8796; neighbours 5 O at 1.84–1.90 Å, 1 F at 2.18 Å
Fe ×1 at 0.4905 0.4886 0.3705; neighbours 5 O at 1.79–2.08 Å, 1 F at 1.96 Å
O ×1 at 0.2019 0.8109 0.1381; neighbours 3 Fe at 1.84–2.04 Å
O ×1 at 0.2124 0.8174 0.6155; neighbours 3 Fe at 1.86–2.04 Å
O ×1 at 0.1949 0.8299 0.8800; neighbours 1 Li at 1.85 Å, 3 Fe at 1.89–1.93 Å
O ×1 at 0.1924 0.8197 0.3759; neighbours 3 Fe at 1.84–2.07 Å
O ×1 at 0.2892 0.3357 0.0019; neighbours 3 Fe at 1.88–2.06 Å, 1 Li at 2.19 Å
O ×1 at 0.3068 0.3138 0.2512; neighbours 3 Fe at 1.81–2.09 Å
O ×1 at 0.3138 0.3211 0.4924; neighbours 3 Fe at 1.79–1.96 Å
O ×1 at 0.2780 0.3341 0.7633; neighbours 3 Fe at 1.87–2.06 Å, 1 Li at 2.01 Å
O ×1 at 0.7047 0.6675 0.0012; neighbours 3 Fe at 1.86–2.10 Å, 1 Li at 2.10 Å
O ×1 at 0.6890 0.6695 0.2518; neighbours 3 Fe at 1.84–2.08 Å
O ×1 at 0.7091 0.6726 0.7616; neighbours 3 Fe at 1.84–2.06 Å, 1 Li at 1.96 Å
O ×1 at 0.8002 0.1750 0.1351; neighbours 3 Fe at 1.84–2.03 Å
O ×1 at 0.8124 0.1790 0.3762; neighbours 3 Fe at 1.84–2.08 Å
O ×1 at 0.8072 0.1864 0.6183; neighbours 3 Fe at 1.86–2.01 Å
F ×1 at 0.7032 0.6845 0.4943; neighbours 3 Fe at 1.96–2.17 Å
F ×1 at 0.7792 0.1759 0.8804; neighbours 1 Li at 1.78 Å, 3 Fe at 2.06–2.18 Å
Volume 247.8 Å³ per formula unit, formation energy -883 kcal/mol

Li2FeO2F
Space group C2/c (No. 15), 48 atoms in the conventional cell
Cell: a = 5.041 Å, b = 8.901 Å, c = 9.679 Å, β = 100.85 °
Li ×8 at 0.2263 0.5967 0.0045; neighbours 4 O at 1.97–2.18 Å, 2 F at 2.11–2.26 Å
Li ×4 at 0.7500 0.7500 0.0000; neighbours 4 O at 2.02–2.23 Å, 2 F at 2.07 Å
Li ×4 at 0.0000 0.7355 0.7500; neighbours 4 O at 2.05–2.08 Å, 2 F at 2.17 Å
Fe ×4 at 0.5000 0.9190 0.7500; neighbours 4 O at 1.94–2.01 Å, 2 F at 2.06 Å
Fe ×4 at 0.5000 0.6054 0.7500; neighbours 4 O at 1.90–1.94 Å, 2 F at 2.24 Å
O ×8 at 0.6429 0.9317 0.1385; neighbours 2 Fe at 1.94 Å, 4 Li at 2.05–2.23 Å
O ×8 at 0.3881 0.7535 0.8689; neighbours 2 Fe at 1.90–2.01 Å, 4 Li at 1.97–2.18 Å
F ×8 at 0.6218 0.5848 0.1235; neighbours 2 Fe at 2.06–2.24 Å, 4 Li at 2.07–2.26 Å
Volume 53.3 Å³ per formula unit, formation energy -313 kcal/mol

LiFeOF
Space group Cmmm (No. 65), 8 atoms in the conventional cell
Cell: a = 3.982 Å, b = 4.324 Å, c = 4.407 Å
Li ×2 at 0.0000 0.0000 0.5000; neighbours 4 F at 1.99–2.16 Å, 2 O at 2.20 Å
Fe ×2 at 0.0000 0.5000 0.0000; neighbours 4 O at 1.99–2.16 Å, 2 F at 2.20 Å
O ×2 at 0.0000 0.0000 0.0000; neighbours 4 Fe at 1.99–2.16 Å, 2 Li at 2.20 Å
F ×2 at 0.0000 0.5000 0.5000; neighbours 4 Li at 1.99–2.16 Å, 2 Fe at 2.20 Å
Volume 37.9 Å³ per formula unit, formation energy -202 kcal/mol

Li3Fe3O4F4
Space group Pm (No. 6), 14 atoms in the conventional cell
Cell: a = 4.920 Å, b = 2.948 Å, c = 9.598 Å, β = 90.90 °
Li ×1 at 0.0282 0.0000 0.8545; neighbours 6 F at 1.94–2.19 Å
Li ×1 at 0.5334 0.0000 0.9401; neighbours 6 F at 1.91–2.26 Å
Li ×1 at 0.0594 0.5000 0.4698; neighbours 4 O at 1.81–1.99 Å
Fe ×1 at 0.5143 0.0000 0.3565; neighbours 6 O at 1.92–2.27 Å
Fe ×1 at 0.4841 0.5000 0.6329; neighbours 3 O at 1.91–1.94 Å, 3 F at 2.02–2.07 Å
Fe ×1 at 0.9968 0.5000 0.1549; neighbours 3 O at 1.89 Å, 3 F at 2.07–2.10 Å
O ×1 at 0.7851 0.0000 0.2143; neighbours 3 Fe at 1.90–1.92 Å
O ×1 at 0.6915 0.5000 0.4666; neighbours 1 Li at 1.81 Å, 3 Fe at 1.91–2.01 Å
O ×1 at 0.2707 0.5000 0.2953; neighbours 3 Fe at 1.89–1.98 Å, 1 Li at 1.98 Å
O ×1 at 0.2743 0.0000 0.5570; neighbours 3 Fe at 1.94–2.27 Å, 2 Li at 1.99 Å
F ×1 at 0.7863 0.5000 0.9661; neighbours 4 Li at 1.94–2.19 Å, 1 Fe at 2.07 Å
F ×1 at 0.7113 0.0000 0.7323; neighbours 2 Li at 1.94–2.19 Å, 2 Fe at 2.07 Å
F ×1 at 0.2081 0.0000 0.0452; neighbours 2 Li at 1.91–2.02 Å, 2 Fe at 2.10 Å
F ×1 at 0.2823 0.5000 0.8145; neighbours 4 Li at 1.97–2.26 Å, 1 Fe at 2.02 Å
Volume 139.2 Å³ per formula unit, formation energy -760 kcal/mol